# Relaxed crystal structures (calculated, from a machine-learned potential, ±1.5 kcal/mol per atom)

ThAl3
Space group P6_3/mmc (No. 194), 8 atoms in the conventional cell
Cell: a = 6.488 Å, c = 4.594 Å
Th ×2 at 0.3333 0.6667 0.2500; neighbours 12 Al at 3.16–3.26 Å, 8 Th at 4.39–4.59 Å
Al ×6 at 0.8594 0.7188 0.2500; neighbours 6 Al at 2.74–2.79 Å, 4 Th at 3.16–3.26 Å
Volume 83.8 Å³ per formula unit, formation energy -43 kcal/mol

MgCr2Cl4O4
Space group P1 (No. 1), 11 atoms in the conventional cell
Cell: a = 5.379 Å, b = 6.068 Å, c = 6.556 Å, α = 90.78 °, β = 97.46 °, γ = 91.24 °
Mg ×1 at 0.2756 0.0173 0.2607; neighbours 3 O at 2.00–2.08 Å, 3 Cl at 2.48–2.66 Å
Cr ×1 at 0.7281 0.7058 0.3120; neighbours 2 O at 1.62 Å, 3 Cl at 2.21–2.65 Å
Cr ×1 at 0.1880 0.3115 0.7013; neighbours 2 O at 1.56–1.64 Å, 2 Cl at 2.22 Å
Cl ×1 at 0.5044 0.8128 0.0161; neighbours 1 Cr at 2.26 Å, 1 Mg at 2.48 Å
Cl ×1 at 0.0117 0.1818 0.9652; neighbours 1 Cr at 2.22 Å, 1 Mg at 2.48 Å
Cl ×1 at 0.6027 0.3558 0.2850; neighbours 1 Cr at 2.21 Å, 1 Mg at 2.66 Å
Cl ×1 at 0.9815 0.6246 0.6757; neighbours 2 Cr at 2.22–2.65 Å
O ×1 at 0.5668 0.8663 0.4435; neighbours 1 Cr at 1.63 Å, 1 Mg at 2.08 Å
O ×1 at 0.1254 0.1629 0.4901; neighbours 1 Cr at 1.64 Å, 1 Mg at 2.00 Å
O ×1 at 0.0021 0.7711 0.2511; neighbours 1 Cr at 1.62 Å, 1 Mg at 2.07 Å
O ×1 at 0.4716 0.3649 0.7753; neighbours 1 Cr at 1.56 Å
Volume 212.1 Å³ per formula unit, formation energy -400 kcal/mol

Ta2Si2SO12
Space group Cc (No. 9), 68 atoms in the conventional cell
Cell: a = 15.245 Å, b = 8.757 Å, c = 9.053 Å, β = 125.37 °
Ta ×4 at 0.1165 0.2522 0.0812; neighbours 6 O at 1.90–2.10 Å
Ta ×4 at 0.3915 0.2658 0.9185; neighbours 6 O at 1.85–2.25 Å
Si ×4 at 0.5034 0.4664 0.7493; neighbours 4 O at 1.60–1.63 Å
Si ×4 at 0.1414 0.3908 0.7527; neighbours 4 O at 1.61 Å
S ×4 at 0.3592 0.8948 0.7502; neighbours 4 O at 1.45–1.48 Å
O ×4 at 0.5733 0.5779 0.9196; neighbours 1 Si at 1.60 Å, 1 Ta at 1.95 Å
O ×4 at 0.4573 0.8326 0.9110; neighbours 1 S at 1.46 Å, 1 Ta at 2.10 Å
O ×4 at 0.6468 0.8621 0.9338; neighbours 1 Si at 1.61 Å, 1 Ta at 1.91 Å
O ×4 at 0.9219 0.9316 0.0699; neighbours 1 Si at 1.63 Å, 1 Ta at 1.86 Å
O ×4 at 0.0280 0.6718 0.0805; neighbours 1 Si at 1.61 Å, 1 Ta at 1.90 Å
O ×4 at 0.8509 0.6347 0.0852; neighbours 1 S at 1.45 Å, 1 Ta at 2.25 Å
O ×4 at 0.0756 0.1393 0.2148; neighbours 1 Si at 1.60 Å, 1 Ta at 1.92 Å
O ×4 at 0.1474 0.4280 0.2258; neighbours 1 Si at 1.62 Å, 1 Ta at 1.90 Å
O ×4 at 0.2702 0.1807 0.2448; neighbours 1 S at 1.48 Å, 1 Ta at 2.01 Å
O ×4 at 0.4258 0.3586 0.7743; neighbours 1 Si at 1.63 Å, 1 Ta at 1.85 Å
O ×4 at 0.3506 0.0583 0.7681; neighbours 1 S at 1.46 Å, 1 Ta at 2.14 Å
O ×4 at 0.2400 0.3023 0.7705; neighbours 1 Si at 1.61 Å, 1 Ta at 1.91 Å
Volume 246.4 Å³ per formula unit, formation energy -1059 kcal/mol

KMnF3
Space group Imma (No. 74), 20 atoms in the conventional cell
Cell: a = 5.870 Å, b = 8.288 Å, c = 5.912 Å
K ×4 at 0.0000 0.7500 0.0028; neighbours 12 F at 2.68–3.23 Å
Mn ×4 at 0.0000 0.5000 0.5000; neighbours 6 F at 2.09 Å
F ×4 at 0.5000 0.7500 0.9507; neighbours 2 Mn at 2.09 Å, 4 K at 2.68–3.23 Å
F ×8 at 0.7500 0.5258 0.2500; neighbours 2 Mn at 2.09 Å, 4 K at 2.78–3.10 Å
Volume 71.9 Å³ per formula unit, formation energy -353 kcal/mol

PtAuCd2
Space group Cm (No. 8), 8 atoms in the conventional cell
Cell: a = 10.087 Å, b = 2.970 Å, c = 4.839 Å, β = 105.17 °
Cd ×2 at 0.5115 0.0000 0.5462; neighbours 4 Pt at 2.82–2.87 Å, 3 Au at 2.83–2.87 Å, 6 Cd at 2.97–3.36 Å
Cd ×2 at 0.7351 0.0000 0.1984; neighbours 3 Pt at 2.81–2.87 Å, 4 Au at 2.84–2.86 Å, 6 Cd at 2.97–3.36 Å
Pt ×2 at 0.4906 0.5000 0.0401; neighbours 7 Cd at 2.81–2.87 Å, 2 Au at 2.84 Å, 2 Pt at 2.97 Å
Au ×2 at 0.7628 0.5000 0.7154; neighbours 7 Cd at 2.83–2.87 Å, 2 Pt at 2.84 Å, 2 Au at 2.97 Å
Volume 69.9 Å³ per formula unit, formation energy -22 kcal/mol

BaCu4S3
Space group Cmcm (No. 63), 32 atoms in the conventional cell
Cell: a = 3.983 Å, b = 14.068 Å, c = 10.151 Å
Ba ×4 at 0.0000 0.2478 0.2500; neighbours 8 S at 3.17–3.36 Å
Cu ×8 at 0.5000 0.4978 0.8729; neighbours 4 S at 2.27–2.77 Å
Cu ×8 at 0.5000 0.0979 0.4771; neighbours 3 S at 2.26–2.36 Å
S ×4 at 0.5000 0.0616 0.2500; neighbours 6 Cu at 2.36–2.49 Å, 2 Ba at 3.29 Å
S ×8 at 0.0000 0.1502 0.5525; neighbours 4 Cu at 2.26–2.77 Å, 3 Ba at 3.17–3.36 Å
Volume 142.2 Å³ per formula unit, formation energy -158 kcal/mol